## Crystal structures (computed, machine-learned potential, ±0.03 eV/atom)

### RbFeCl4
Space group Pnma (No. 62), 24 atoms in the conventional cell
Cell: a = 10.999 Å, b = 7.012 Å, c = 9.201 Å
Rb ×4 at 0.6820 0.7500 0.1769
Fe ×4 at 0.5652 0.7500 0.6895
Cl ×4 at 0.7230 0.7500 0.5446
Cl ×4 at 0.3914 0.7500 0.5736
Cl ×8 at 0.5775 0.4972 0.8299
Volume 177.4 Å³ per formula unit, formation energy -1.530 eV/atom

### Sc4FeCl5
Space group P4_2/nnm (No. 134), 80 atoms in the conventional cell, origin choice 2
Cell: a = 10.526 Å, c = 15.275 Å
Sc ×8 at 0.6131 0.3869 0.8476
Sc ×16 at 0.6323 0.9187 0.8274
Sc ×8 at 0.6363 0.1363 0.9802
Fe ×8 at 0.6491 0.1491 0.8190
Cl ×8 at 0.6173 0.8827 0.0000
Cl ×8 at 0.3903 0.8903 0.8389
Cl ×8 at 0.3752 0.6248 0.9789
Cl ×16 at 0.6276 0.6497 0.8372
Volume 211.6 Å³ per formula unit, formation energy -1.741 eV/atom
Same arrangement of atoms: Sc4FeBr5, Ho4RuBr5

### FeWCl5
Space group C2/c (No. 15), 56 atoms in the conventional cell
Cell: a = 6.233 Å, b = 16.606 Å, c = 11.982 Å, β = 99.49 °
Fe ×4 at 0.0000 0.9568 0.2500
Fe ×4 at 0.5000 0.8412 0.2500
W ×4 at 0.5000 0.0706 0.2500
W ×4 at 0.5000 0.2271 0.2500
Cl ×8 at 0.3646 0.8511 0.8875
Cl ×8 at 0.1484 0.9491 0.6317
Cl ×8 at 0.1476 0.7535 0.6331
Cl ×8 at 0.3769 0.0439 0.8623
Cl ×8 at 0.8780 0.1582 0.8627
Volume 152.9 Å³ per formula unit, formation energy -1.024 eV/atom